## Relaxed crystal structure (computed, ±5 kJ/mol per atom)

### Nd3Al
Space group P6_3/mmc (No. 194), 8 atoms in the conventional cell
Cell: a = 6.889 Å, c = 5.403 Å
Nd ×6 at 0.1769 0.3538 0.7500; neighbours 14 Nd at 3.23–5.01 Å, 4 Al at 3.28–3.45 Å
Al ×2 at 0.6667 0.3333 0.7500; neighbours 12 Nd at 3.28–3.45 Å
Volume 111.1 Å³ per formula unit, formation energy -91 kJ/mol

## Relaxed crystal structures (±0.05 eV per atom)

Nd3Al
Space group Pm-3m (No. 221), 4 atoms in the conventional cell
Cell: a = 4.814 Å
Nd ×3; neighbours 14 Nd at 3.40–4.81 Å, 4 Al at 3.40 Å
Al ×1; neighbours 12 Nd at 3.40 Å
Volume 111.6 Å³ per formula unit, formation energy -0.90 eV per formula unit

---

NdNi2Al3
Space group P6/mmm (No. 191), 6 atoms in the conventional cell
Cell: a = 5.307 Å, c = 4.007 Å
Nd ×1; neighbours 6 Ni at 3.06 Å, 12 Al at 3.32 Å, 2 Nd at 4.01 Å
Al ×3; neighbours 4 Ni at 2.52 Å, 4 Al at 2.65 Å, 4 Nd at 3.32 Å
Ni ×2; neighbours 6 Al at 2.52 Å, 3 Ni at 3.06 Å, 3 Nd at 3.06 Å
Volume 97.7 Å³ per formula unit, formation energy -3.76 eV per formula unit

---

NiNd3AlS7
Space group P6_3 (No. 173), 24 atoms in the conventional cell
Cell: a = 9.766 Å, c = 6.090 Å
Nd ×6; neighbours 8 S at 2.80–3.70 Å
Al ×2; neighbours 4 S at 2.21–2.24 Å
Ni ×2; neighbours 6 S at 2.44–2.52 Å
S ×2; neighbours 1 Al at 2.21 Å, 3 Nd at 2.81 Å
S ×6; neighbours 1 Al at 2.24 Å, 3 Nd at 2.82–3.01 Å
S ×6; neighbours 2 Ni at 2.44–2.52 Å, 4 Nd at 2.80–3.70 Å
Volume 251.5 Å³ per formula unit, formation energy -22.71 eV per formula unit

---

NdAlO3
Space group Pm-3m (No. 221), 5 atoms in the conventional cell
Cell: a = 3.719 Å
Nd ×1; neighbours 12 O at 2.63 Å
Al ×1; neighbours 6 O at 1.86 Å
O ×3; neighbours 2 Al at 1.86 Å, 4 Nd at 2.63 Å
Volume 51.5 Å³ per formula unit, formation energy -18.52 eV per formula unit

---

NdAl11O18
Space group Cm (No. 8), 60 atoms in the conventional cell
Cell: a = 9.674 Å, b = 5.552 Å, c = 11.435 Å, β = 103.76 °
Nd ×2; neighbours 6 O at 2.16–2.74 Å
Al ×4; neighbours 6 O at 1.79–2.01 Å
Al ×2; neighbours 6 O at 1.86–1.90 Å
Al ×2; neighbours 6 O at 1.80–2.05 Å
Al ×2; neighbours 4 O at 1.79 Å
Al ×2; neighbours 5 O at 1.82–1.90 Å
Al ×2; neighbours 5 O at 1.78–1.85 Å
Al ×2; neighbours 4 O at 1.79–1.85 Å
Al ×2; neighbours 6 O at 1.80–1.98 Å
Al ×4; neighbours 6 O at 1.79–2.00 Å
O ×2; neighbours 4 Al at 1.79–2.00 Å
O ×2; neighbours 3 Al at 1.79 Å
O ×2; neighbours 4 Al at 1.79–2.01 Å
O ×4; neighbours 4 Al at 1.79–2.00 Å
O ×2; neighbours 3 Al at 1.82–1.85 Å, 1 Nd at 2.74 Å
O ×4; neighbours 3 Al at 1.79–1.85 Å
O ×4; neighbours 2 Al at 1.83–1.85 Å, 1 Nd at 2.16 Å
O ×4; neighbours 3 Al at 1.83–1.90 Å, 1 Nd at 2.54 Å
O ×4; neighbours 4 Al at 1.79–2.05 Å
O ×2; neighbours 3 Al at 1.78–1.80 Å
O ×2; neighbours 4 Al at 1.79–2.00 Å
O ×2; neighbours 4 Al at 1.85–1.98 Å
O ×2; neighbours 3 Al at 1.84 Å, 1 Nd at 2.51 Å
Volume 298.3 Å³ per formula unit, formation energy -103.71 eV per formula unit

---

NdAl11O18
Space group P-1 (No. 2), 30 atoms in the conventional cell
Cell: a = 5.534 Å, b = 5.563 Å, c = 11.359 Å, α = 76.67 °, β = 89.51 °, γ = 61.74 °
Nd ×1; neighbours 8 O at 2.16–2.76 Å
Al ×2; neighbours 6 O at 1.79–2.02 Å
Al ×1; neighbours 6 O at 1.87–1.89 Å
Al ×2; neighbours 6 O at 1.80–2.10 Å
Al ×2; neighbours 6 O at 1.82–1.97 Å
Al ×2; neighbours 4 O at 1.80 Å
Al ×2; neighbours 5 O at 1.81–1.92 Å
O ×2; neighbours 4 Al at 1.81–2.10 Å
O ×2; neighbours 3 Al at 1.84 Å, 1 Nd at 2.72 Å
O ×2; neighbours 4 Al at 1.80–2.05 Å
O ×2; neighbours 4 Al at 1.81–2.02 Å
O ×2; neighbours 3 Al at 1.79–1.81 Å
O ×2; neighbours 3 Al at 1.80–1.92 Å, 1 Nd at 2.71 Å
O ×2; neighbours 2 Al at 1.81–1.84 Å, 1 Nd at 2.16 Å
O ×2; neighbours 4 Al at 1.80–2.00 Å
O ×2; neighbours 3 Al at 1.81–1.87 Å, 1 Nd at 2.76 Å
Volume 297.6 Å³ per formula unit, formation energy -102.49 eV per formula unit